# Crystal structures of ThSe2O6 (calculated, ±1.4 kcal/mol)

1) Pna2_1, 130.3 Å³ per formula unit, energy above the lowest 0.7 kcal/mol; a = 7.186 Å, b = 11.014 Å, c = 6.585 Å
   Th: 9 O at 2.31–3.04 Å
   Se: 3 O at 1.67–1.72 Å
   O: 1 Se at 1.67–1.72 Å, 1 to 2 Th at 2.31–3.04 Å
2) P2_1/c, 135.6 Å³ per formula unit, energy above the lowest 0.0 kcal/mol; a = 7.153 Å, b = 10.752 Å, c = 8.609 Å, β = 125.0 °
   Th: 8 O at 2.32–2.58 Å
   Se: 3 O at 1.67–1.73 Å
   O: 1 Se at 1.67–1.73 Å, 1 to 2 Th at 2.32–2.58 Å

# Th selenides (±0.04 eV per atom of the compound)

ThSe: Se per Th 1.00; formation energy per Th -3.46 eV; formation energy per Se -3.46 eV. Th2Se3: Se per Th 1.50; formation energy per Th -4.94 eV; formation energy per Se -3.30 eV. ThSe2: Se per Th 2.00; formation energy per Th -6.07 eV; formation energy per Se -3.03 eV. Th2Se5: Se per Th 2.50; formation energy per Th -6.23 eV; formation energy per Se -2.49 eV. ThSe3: Se per Th 3.00; formation energy per Th -6.27 eV; formation energy per Se -2.09 eV.

2 ThSe + Se → Th2Se3: -2.96 ± 0.19 eV, or -2.96 per Se
Th2Se3 + Se -> 2 ThSe2: -2.24 ± 0.2 eV, or -2.24 per Se
2 ThSe2 + Se -> Th2Se5: -0.33 ± 0.3 eV, or -0.33 per Se
Th2Se5 + Se -> 2 ThSe3: -0.08 ± 0.3 eV, or -0.08 per Se

# Mixtures of solids and their lowest-energy products at 0 K

ThSe2 + Nd2Se3: no products of lower energy found
Y2Se3 + Ga2Se3: no products of lower energy found
MnBr2 + FeBr3: no products of lower energy found
GaI3 + 3 Na = Ga + 3 NaI   -6.68 ± 0.14 eV
HfBr4 + Ag: no products of lower energy found
HoBr3 + ZnBr2: no products of lower energy found
Y2O3 + K: no products of lower energy found
In2O3 + Al2O3: no products of lower energy found

# Relaxed crystal structures (±0.05 eV/atom)

### KTh2Se6
Space group Immm (No. 71), 18 atoms in the conventional cell
Cell: a = 4.186 Å, b = 5.528 Å, c = 21.848 Å
K ×2 at 0.5000 0.0000 0.0000; neighbours 8 Se at 3.36 Å
Th ×4 at 0.5000 0.5000 0.8235; neighbours 8 Se at 2.96–2.98 Å
Se ×4 at 0.0000 0.5000 0.7277; neighbours 4 Th at 2.96–2.98 Å
Se ×8 at 0.5000 0.7519 0.6021; neighbours 2 Se at 2.74–2.79 Å, 2 Th at 2.98 Å, 2 K at 3.36 Å
Volume 252.8 Å³ per formula unit, formation energy -1.666 eV/atom

### K7NbAs4
Space group Pmn2_1 (No. 31), 24 atoms in the conventional cell
Cell: a = 10.142 Å, b = 9.096 Å, c = 8.238 Å
K ×4 at 0.2840 0.8335 0.7070; neighbours 4 As at 3.19–3.37 Å, 8 K at 3.57–4.63 Å, 1 Nb at 4.01 Å
K ×4 at 0.2910 0.4648 0.8740; neighbours 6 As at 3.40–3.85 Å, 9 K at 3.61–4.87 Å, 2 Nb at 3.67–3.96 Å
K ×2 at 0.5000 0.6597 0.1630; neighbours 4 As at 3.14–3.48 Å, 8 K at 3.23–4.63 Å, 1 Nb at 4.12 Å
K ×2 at 0.0000 0.0395 0.8707; neighbours 9 K at 3.23–4.87 Å, 1 Nb at 3.47 Å, 6 As at 3.48–3.99 Å
K ×2 at 0.0000 0.9060 0.3925; neighbours 3 As at 3.22–3.33 Å, 9 K at 3.57–4.54 Å, 1 Nb at 3.86 Å
Nb ×2 at 0.0000 0.6765 0.9987; neighbours 4 As at 2.49–2.54 Å, 9 K at 3.47–4.12 Å
As ×2 at 0.0000 0.6842 0.6972; neighbours 1 Nb at 2.49 Å, 9 K at 3.14–3.85 Å
As ×4 at 0.2058 0.8105 0.0953; neighbours 1 Nb at 2.54 Å, 8 K at 3.30–3.99 Å
As ×2 at 0.5000 0.5897 0.5778; neighbours 1 Nb at 2.51 Å, 8 K at 3.29–3.78 Å
Volume 380.0 Å³ per formula unit, formation energy -0.549 eV/atom

### LiRhGa2
Space group Fm-3m (No. 225), 16 atoms in the conventional cell
Cell: a = 5.987 Å
Li ×4 at 0.0000 0.0000 0.0000; neighbours 8 Ga at 2.59 Å, 6 Rh at 2.99 Å
Ga ×8 at 0.2500 0.7500 0.7500; neighbours 4 Rh at 2.59 Å, 4 Li at 2.59 Å, 6 Ga at 2.99 Å
Rh ×4 at 0.0000 0.5000 0.0000; neighbours 8 Ga at 2.59 Å, 6 Li at 2.99 Å
Volume 53.7 Å³ per formula unit, formation energy -0.581 eV/atom
Same arrangement of atoms: HoAg2In, VNi2Sn, HoTmAg2, MgTaOs2

# Mixtures of solids and their lowest-energy products at 0 K

ThSe2 + Pu ⟶ PuSe + ThSe   -1.23 ± 0.15 eV
BiBr3 + ThBr4: no products of lower energy found

ThSe2 + Ni: no products of lower energy found
AuCl3 + CsCl → CsAuCl4   -18 ± 1 kcal/mol
WO2 + Bi: no products of lower energy found
ThI4 + 4 Cs → Th + 4 CsI   -173 ± 4 kcal/mol

# Relaxed crystal structures (±4 kJ/mol per atom)

### Th7Se12
Space group P-6 (No. 174), 19 atoms in the conventional cell
Cell: a = 11.546 Å, c = 4.111 Å
Th ×1 at 0.3333 0.6667 0.0000; neighbours 9 Se at 2.91–3.21 Å
Th ×3 at 0.6116 0.5079 0.0000; neighbours 8 Se at 2.91–3.09 Å
Th ×3 at 0.0457 0.8261 0.5000; neighbours 8 Se at 2.88–3.13 Å
Se ×3 at 0.3259 0.4112 0.0000; neighbours 4 Th at 2.88–2.91 Å
Se ×3 at 0.3381 0.8821 0.5000; neighbours 5 Th at 3.06–3.21 Å
Se ×3 at 0.9589 0.1574 0.0000; neighbours 5 Th at 3.02–3.09 Å
Se ×3 at 0.7191 0.1894 0.5000; neighbours 5 Th at 3.00–3.13 Å
Volume 474.7 Å³ per formula unit, formation energy -3732 kJ/mol

### Th2Se5
Space group Pbcn (No. 60), 28 atoms in the conventional cell
Cell: a = 7.944 Å, b = 10.612 Å, c = 7.967 Å
Th ×8 at 0.2618 0.3535 0.5130; neighbours 10 Se at 2.99–3.24 Å
Se ×4 at 0.5000 0.7493 0.7500; neighbours 4 Th at 3.02 Å
Se ×8 at 0.1097 0.6020 0.6399; neighbours 1 Se at 2.47 Å, 4 Th at 3.03–3.24 Å
Se ×8 at 0.6329 0.3923 0.6169; neighbours 4 Th at 2.99–3.09 Å
Volume 167.9 Å³ per formula unit, formation energy -1202 kJ/mol

### ThSe3
Space group P2_1/m (No. 11), 8 atoms in the conventional cell
Cell: a = 5.709 Å, b = 4.202 Å, c = 9.575 Å, β = 97.18 °
Th ×2 at 0.2835 0.7500 0.1599; neighbours 8 Se at 2.95–3.01 Å
Se ×2 at 0.7633 0.7500 0.0607; neighbours 4 Th at 2.97–3.01 Å
Se ×2 at 0.4660 0.7500 0.6638; neighbours 1 Se at 2.37 Å, 2 Th at 2.95 Å
Se ×2 at 0.8792 0.7500 0.6565; neighbours 1 Se at 2.37 Å, 2 Th at 2.96 Å
Volume 113.9 Å³ per formula unit, formation energy -605 kJ/mol

### ThSe
Space group Fm-3m (No. 225), 8 atoms in the conventional cell
Cell: a = 5.884 Å
Th ×4 at 0.0000 0.5000 0.0000; neighbours 6 Se at 2.94 Å
Se ×4 at 0.0000 0.0000 0.0000; neighbours 6 Th at 2.94 Å
Volume 50.9 Å³ per formula unit, formation energy -334 kJ/mol
Same arrangement of atoms: MnN, LiCl, TbS, SnAs

# Median bond lengths in relaxed crystals

- Th–Se: neighbours 8, average length, median 3.01 Å, average length, middle 80% 2.97–3.04 Å, crystals 12, example Cs4Th2P5Se17
- Th–Se: neighbours 9, average length, median 3.09 Å, average length, middle 80% 3.01–3.15 Å, crystals 9, example Cs4Th2P5Se17